## Relaxed crystal structure (calculated, ±3 kJ/mol per atom)

La3BCCl3
Space group P-1 (No. 2), 16 atoms in the conventional cell
Cell: a = 3.829 Å, b = 8.176 Å, c = 11.221 Å, α = 100.99 °, β = 91.39 °, γ = 90.59 °
La ×2 at 0.7165 0.7998 0.1146
La ×2 at 0.7230 0.3968 0.1876
La ×2 at 0.7548 0.2804 0.5965
B ×2 at 0.8312 0.4539 0.9541
C ×2 at 0.2189 0.6127 0.1843
Cl ×2 at 0.7599 0.6431 0.5982
Cl ×2 at 0.7687 0.9039 0.8744
Cl ×2 at 0.7444 0.9788 0.3671
Volume 172.3 Å³ per formula unit, formation energy −1300 kJ/mol